Solid-state reactions, energies at 0 K (computed, machine-learned potential)

Cr2S3 + CuS ⟶ CuCr2S4   -6 ± 4 kcal/mol
KF + 2 YF3 ⟶ KY2F7   -11 ± 1.7 kcal/mol
6 TiO2 + H2O ⟶ Ti6H2O13   21 ± 16 kcal/mol
4 MoO3 + Nd2O3 ⟶ Nd2Mo4O15   -56 ± 8 kcal/mol
MoO3 + V2O5 ⟶ V2MoO8   5 ± 4 kcal/mol
Li2O + 3 TiO2 ⟶ Li2Ti3O7   -24 ± 5 kcal/mol

6 TiO2 + Na2O → Na2Ti6O13   -2.33 ± 0.3 eV
SrF2 + BeF2 → SrBeF4   -0.28 ± 0.04 eV
BaTe + Ho2Te3 → BaHo2Te4   -0.34 ± 0.2 eV
ZnCl2 + SrCl2 → SrZnCl4   -0.07 ± 0.04 eV
AsF5 + HgF2 → HgAsF7   -0.56 ± 0.07 eV
MgS + 2 Dy2S3 → MgDy4S7   0.26 ± 0.3 eV
Sb2O5 + H2O → 2 HSbO3   0.47 ± 0.3 eV
2 HfF4 + PrF3 → PrHf2F11   0.17 ± 0.1 eV
InI3 + LiI → LiInI4   -0.13 ± 0.04 eV
2 RbCl + LuCl3 → Rb2LuCl5   -1.00 ± 0.06 eV

LiCl + RbCl = RbLiCl2   -0.03 ± 0.03 eV
CaO + 3 SO3 = CaS3O10   -4.28 ± 0.3 eV
CoO + 2 SrO = Sr2CoO3   0.01 ± 0.1 eV
3 MoO3 + Sc2O3 = Sc2Mo3O12   -0.61 ± 0.3 eV
5 BaO + 2 B2O3 = Ba5B4O11   -7.09 ± 0.3 eV
NaCl + HoCl3 = NaHoCl4   -0.54 ± 0.04 eV
2 Ge3N4 + 5 Sr3N2 = 3 Sr5Ge2N6   -12.52 ± 1.3 eV
3 MgO + CoO = Mg3CoO4   -0.04 ± 0.13 eV

2 TiO2 + CoO -> CoTi2O5   -6 ± 3 kcal/mol
MnO2 + 6 CdO -> Cd6MnO8   0 ± 6 kcal/mol
2 La2O3 + 3 Al2O3 -> La4Al6O15   14 ± 10 kcal/mol
3 ZnS + CdS -> Zn3CdS4   2 ± 4 kcal/mol

5 Cr2Te3 + Tl2Te → 2 Cr5TlTe8   -0.04 ± 0.8 eV
B2S3 + Tb2S3 → 2 TbBS3   0.33 ± 0.2 eV

2 BF3 + CdF2 → CdB2F8   −92 ± 8 kJ/mol
2 LiF + 3 CuF2 → Li2Cu3F8   55 ± 9 kJ/mol
CsBr + 2 HgBr2 → CsHg2Br5   −24 ± 6 kJ/mol
Ta3N5 + 2 Mn3N2 → 3 Mn2TaN3   −82 ± 60 kJ/mol
3 CsBr + LaBr3 → Cs3LaBr6   −16 ± 7 kJ/mol
KCl + RbCl → RbKCl2   1 ± 3 kJ/mol